Crystal structures (computed, machine-learned potential, ±0.05 eV/atom)

AlC6N
Space group Pnma (No. 62), 32 atoms in the conventional cell
Cell: a = 6.490 Å, b = 9.365 Å, c = 7.088 Å
Al ×4 at 0.7887 0.2500 0.8780; neighbours 2 C at 1.97 Å
C ×4 at 0.7079 0.2500 0.3069; neighbours 1 N at 1.27 Å, 2 C at 1.44 Å
C ×8 at 0.7275 0.1283 0.1846; neighbours 2 C at 1.24–1.44 Å
C ×4 at 0.6075 0.2500 0.6466; neighbours 1 N at 1.23 Å
C ×8 at 0.7421 0.0740 0.0254; neighbours 1 C at 1.24 Å, 1 Al at 1.97 Å
N ×4 at 0.6717 0.2500 0.4833; neighbours 2 C at 1.23–1.27 Å
Volume 107.7 Å³ per formula unit, formation energy 1.045 eV/atom

Al2C3N6
Space group R-3c (No. 167), 66 atoms in the conventional cell
Cell: a = 5.401 Å, c = 27.434 Å
Al ×12 at 0.0000 0.0000 0.6652; neighbours 6 N at 1.98–2.03 Å
C ×18 at 0.0193 0.6667 0.4167; neighbours 2 N at 1.22 Å
N ×36 at 0.3849 0.9994 0.5398; neighbours 1 C at 1.22 Å, 2 Al at 1.98–2.03 Å
Volume 115.5 Å³ per formula unit, formation energy -0.447 eV/atom

Al4CN3O
Space group Cmc2_1 (No. 36), 36 atoms in the conventional cell
Cell: a = 5.939 Å, b = 8.912 Å, c = 9.064 Å
Al ×8 at 0.2243 0.8298 0.8927; neighbours 1 O at 1.81 Å, 2 N at 1.89–1.92 Å, 1 C at 1.95 Å
Al ×4 at 0.0000 0.4467 0.1777; neighbours 3 N at 1.87 Å, 1 C at 2.00 Å
Al ×4 at 0.0000 0.0990 0.0885; neighbours 1 O at 1.76 Å, 2 N at 1.87 Å, 1 C at 1.98 Å
C ×4 at 0.0000 0.3045 0.0066; neighbours 4 Al at 1.95–2.00 Å
N ×8 at 0.2538 0.0746 0.2077; neighbours 3 Al at 1.87–1.89 Å
N ×4 at 0.0000 0.3163 0.3392; neighbours 3 Al at 1.87–1.92 Å
O ×4 at 0.0000 0.0595 0.4728; neighbours 3 Al at 1.76–1.81 Å
Volume 119.9 Å³ per formula unit, formation energy -0.743 eV/atom

AlC3P3NO9
Space group P2_1/c (No. 14), 68 atoms in the conventional cell
Cell: a = 8.555 Å, b = 8.752 Å, c = 13.607 Å, β = 119.97 °
Al ×4 at 0.9805 0.9273 0.2023; neighbours 6 O at 1.81–1.93 Å
P ×4 at 0.9654 0.6359 0.0769; neighbours 3 O at 1.48–1.62 Å, 1 C at 1.83 Å
P ×4 at 0.7219 0.2120 0.0999; neighbours 3 O at 1.47–1.51 Å, 1 C at 1.86 Å
P ×4 at 0.7368 0.6826 0.2563; neighbours 3 O at 1.47–1.68 Å, 1 C at 1.70 Å
C ×4 at 0.1601 0.5916 0.0605; neighbours 1 O at 1.40 Å, 1 N at 1.48 Å, 1 C at 1.48 Å, 1 P at 1.83 Å
C ×4 at 0.2281 0.6955 0.0041; neighbours 1 N at 1.30 Å, 1 C at 1.48 Å, 1 P at 1.86 Å
C ×4 at 0.5077 0.6704 0.1889; neighbours 1 N at 1.33 Å, 1 O at 1.37 Å, 1 P at 1.70 Å
N ×4 at 0.3324 0.6766 0.1130; neighbours 3 C at 1.30–1.48 Å
O ×4 at 0.8260 0.5653 0.9533; neighbours 1 C at 1.40 Å, 1 P at 1.62 Å
O ×4 at 0.9337 0.8024 0.0746; neighbours 1 P at 1.48 Å, 1 Al at 1.92 Å
O ×4 at 0.9573 0.5385 0.1627; neighbours 1 P at 1.48 Å, 1 Al at 1.90 Å
O ×4 at 0.7976 0.0531 0.1097; neighbours 1 P at 1.51 Å, 1 Al at 1.81 Å
O ×4 at 0.5255 0.2328 0.0377; neighbours 1 P at 1.47 Å
O ×4 at 0.8314 0.2971 0.2108; neighbours 1 P at 1.51 Å, 1 Al at 1.84 Å
O ×4 at 0.8474 0.5469 0.3134; neighbours 1 P at 1.47 Å, 1 Al at 1.90 Å
O ×4 at 0.5888 0.7092 0.3013; neighbours 1 C at 1.37 Å, 1 P at 1.68 Å
O ×4 at 0.8186 0.8192 0.2379; neighbours 1 P at 1.47 Å, 1 Al at 1.93 Å
Volume 220.6 Å³ per formula unit, formation energy -1.381 eV/atom

---

Crystal structures (±0.03 eV/atom)

### AlVC2P2N2O9
Space group P2_1/c (No. 14), 68 atoms in the conventional cell
Cell: a = 8.375 Å, b = 14.087 Å, c = 9.658 Å, β = 122.04 °
Al ×4 at 0.2125 0.0107 0.4268; neighbours 4 O at 1.73–1.76 Å
V ×4 at 0.4492 0.3747 0.6037; neighbours 5 O at 1.58–2.07 Å, 1 N at 2.23 Å
P ×4 at 0.4928 0.1594 0.4451; neighbours 4 O at 1.49–1.56 Å
P ×4 at 0.7834 0.5178 0.7407; neighbours 4 O at 1.52–1.56 Å
C ×4 at 0.0110 0.3141 0.4641; neighbours 1 N at 1.15 Å, 1 C at 1.37 Å
C ×4 at 0.8257 0.3306 0.4119; neighbours 1 N at 1.16 Å, 1 C at 1.37 Å
N ×4 at 0.1681 0.3076 0.5087; neighbours 1 C at 1.15 Å, 1 V at 2.23 Å
N ×4 at 0.6716 0.3511 0.3663; neighbours 1 C at 1.16 Å
O ×4 at 0.5149 0.2464 0.5410; neighbours 1 P at 1.49 Å, 1 V at 2.07 Å
O ×4 at 0.6845 0.4208 0.6688; neighbours 1 P at 1.56 Å, 1 V at 1.84 Å
O ×4 at 0.3268 0.4007 0.3728; neighbours 1 P at 1.52 Å, 1 V at 1.93 Å
O ×4 at 0.3632 0.4662 0.6348; neighbours 1 V at 1.58 Å
O ×4 at 0.5026 0.3147 0.7928; neighbours 1 P at 1.56 Å, 1 V at 1.84 Å
O ×4 at 0.3040 0.1088 0.3836; neighbours 1 P at 1.54 Å, 1 Al at 1.73 Å
O ×4 at 0.6546 0.0894 0.5468; neighbours 1 P at 1.54 Å, 1 Al at 1.73 Å
O ×4 at 0.7989 0.5343 0.9025; neighbours 1 P at 1.52 Å, 1 Al at 1.73 Å
O ×4 at 0.9797 0.5100 0.7664; neighbours 1 P at 1.53 Å, 1 Al at 1.76 Å
Volume 241.5 Å³ per formula unit, formation energy -1.836 eV/atom

### AlVCP2NO9
Space group P-1 (No. 2), 30 atoms in the conventional cell
Cell: a = 7.771 Å, b = 8.240 Å, c = 8.419 Å, α = 68.72 °, β = 65.76 °, γ = 85.85 °
Al ×2 at 0.9222 0.2329 0.0465; neighbours 4 O at 1.72–1.74 Å
V ×2 at 0.5475 0.2473 0.6943; neighbours 5 O at 1.56–1.89 Å
P ×2 at 0.7592 0.4759 0.2803; neighbours 4 O at 1.51–1.54 Å
P ×2 at 0.7657 0.0052 0.9119; neighbours 4 O at 1.52 Å
C ×2 at 0.3283 0.3564 0.2705; neighbours 1 N at 1.17 Å
N ×2 at 0.2357 0.3807 0.1856; neighbours 1 C at 1.17 Å
O ×2 at 0.9159 0.6233 0.1654; neighbours 1 P at 1.51 Å, 1 Al at 1.73 Å
O ×2 at 0.7905 0.3349 0.1981; neighbours 1 P at 1.51 Å, 1 Al at 1.72 Å
O ×2 at 0.7482 0.3964 0.4799; neighbours 1 P at 1.53 Å, 1 V at 1.89 Å
O ×2 at 0.4488 0.1687 0.6061; neighbours 1 V at 1.56 Å
O ×2 at 0.4323 0.4536 0.7112; neighbours 1 P at 1.54 Å, 1 V at 1.89 Å
O ×2 at 0.3912 0.1425 0.9503; neighbours 1 P at 1.53 Å, 1 V at 1.88 Å
O ×2 at 0.7294 0.0962 0.7358; neighbours 1 P at 1.53 Å, 1 V at 1.87 Å
O ×2 at 0.9573 0.9314 0.8551; neighbours 1 P at 1.52 Å, 1 Al at 1.74 Å
O ×2 at 0.7643 0.1363 0.0018; neighbours 1 P at 1.52 Å, 1 Al at 1.74 Å
Volume 228.1 Å³ per formula unit, formation energy -2.016 eV/atom